## Crystal structures of Li3ScF6 (calculated, from a machine-learned potential, ±6 kJ/mol)

a) P-3c1, 102.6 Å³ per formula unit, relative energy 0.0 kJ/mol; a = 8.709 Å, c = 9.369 Å
   Li (0.342, 0.359, 0.464): 5 F at 1.89–2.17 Å
   Li (0.699, 0.000, 0.750): 6 F at 1.92–2.18 Å
   Sc (0.667, 0.333, 0.762): 6 F at 2.02 Å
   Sc (0.000, 0.000, 0.500): 6 F at 2.00 Å
   F (0.881, 0.772, 0.391): 3 Li at 1.92–2.17 Å, 1 Sc at 2.00 Å
   F (0.785, 0.555, 0.642): 2 Li at 1.89–1.94 Å, 1 Sc at 2.02 Å
   F (0.570, 0.110, 0.881): 3 Li at 1.90–2.18 Å, 1 Sc at 2.02 Å
b) Fm-3m, 118.6 Å³ per formula unit, relative energy 258.7 kJ/mol; a = 7.799 Å
   Li (0.250, 0.750, 0.750): no near neighbours
   Li (0.500, 0.500, 0.500): 6 F at 1.92 Å
   Sc (0.500, 0.500, 0.000): 6 F at 1.98 Å
   F (0.500, 0.000, 0.753): 1 Li at 1.92 Å, 1 Sc at 1.98 Å


## Crystal structures of Li3Sm (±3 kJ/mol)

a) Fm-3m, 116.5 Å³ per formula unit, energy above the lowest 19.6 kJ/mol; a = 7.754 Å
   Li (0.250, 0.750, 0.750): 4 Sm at 3.36 Å
   Li (0.500, 0.000, 0.000): 6 Sm at 3.88 Å
   Sm (0.500, 0.500, 0.000): 14 Li at 3.36–3.88 Å
b) P2_1/m, 95.6 Å³ per formula unit, energy above the lowest 0.0 kJ/mol; a = 6.238 Å, b = 3.454 Å, c = 8.995 Å, β = 99.4 °
   Li (0.879, 0.750, 0.602): 7 Li at 2.83–3.09 Å, 2 Sm at 3.59 Å
   Li (0.425, 0.750, 0.614): 7 Li at 2.80–3.03 Å, 2 Sm at 3.53 Å
   Li (0.187, 0.250, 0.770): 4 Li at 2.80–2.83 Å, 4 Sm at 3.25–3.43 Å
   Sm (0.729, 0.250, 0.920): 8 Li at 3.25–3.59 Å, 6 Sm at 3.45–3.86 Å


## Crystal structures of Li3Sn2P3O12 (±7 meV/atom)

a) R-3, 286.8 Å³ per formula unit, energy above the lowest 11 meV/atom; a = 8.311 Å, c = 28.764 Å
   Li: 4 O at 1.84–2.19 Å
   Sn: 3 to 6 O at 2.02–2.14 Å
   P: 4 O at 1.49–1.57 Å
   O: 1 P at 1.49–1.57 Å, 1 Li at 1.84–2.19 Å, 0 to 1 Sn at 2.02–2.14 Å
b) P2_1/c, 253.2 Å³ per formula unit, energy above the lowest 0 meV/atom; a = 8.475 Å, b = 8.665 Å, c = 15.863 Å, β = 119.6 °
   Li: 4 O at 1.86–2.09 Å
   Sn: 4 to 6 O at 1.99–2.75 Å
   P: 4 O at 1.50–1.57 Å
   O: 1 P at 1.50–1.57 Å, 0 to 2 Li at 1.86–2.09 Å, 0 to 2 Sn at 1.99–2.75 Å
c) P2_1/c, 247.9 Å³ per formula unit, energy above the lowest 22 meV/atom; a = 8.529 Å, b = 9.125 Å, c = 15.264 Å, β = 123.4 °
   Li: 4 O at 1.86–2.15 Å
   Sn: 6 O at 1.99–2.84 Å
   P: 4 O at 1.50–1.58 Å
   O: 1 P at 1.50–1.58 Å, 0 to 2 Li at 1.86–2.15 Å, 1 Sn at 1.99–2.84 Å
d) P2_1/c, 239.8 Å³ per formula unit, energy above the lowest 2 meV/atom; a = 8.534 Å, b = 8.777 Å, c = 15.100 Å, β = 122.0 °
   Li: 4 O at 1.87–2.18 Å
   Sn: 4 to 6 O at 1.98–2.72 Å
   P: 4 O at 1.49–1.57 Å
   O: 1 P at 1.49–1.57 Å, 0 to 2 Li at 1.87–2.18 Å, 0 to 1 Sn at 1.98–2.72 Å


## Crystal structures of Li3SnB2O6

a) P-1, 128.9 Å³ per formula unit, relative energy 11 meV/atom
   Li: 4 O at 1.88–2.18 Å
   Sn: 4 O at 1.97–2.21 Å, 1 Sn at 2.76 Å
   B: 3 O at 1.33–1.41 Å
   O: 1 B at 1.33–1.41 Å, 1 to 3 Li at 1.88–2.18 Å, 0 to 1 Sn at 1.97–2.21 Å

b) Pc, 123.8 Å³ per formula unit, relative energy 0 meV/atom
   Li: 4 O at 1.80–2.12 Å
   Sn: 6 O at 2.01–2.74 Å
   B: 3 O at 1.34–1.41 Å
   O: 1 B at 1.34–1.41 Å, 1 to 3 Li at 1.80–2.12 Å, 1 Sn at 2.01–2.74 Å


## Crystal structures of Li3Sr3La5O12

1) Pm, 328.6 Å³ per formula unit, relative energy 6 meV/atom; a = 6.848 Å, b = 3.561 Å, c = 13.476 Å, β = 90.2 °
   Sr: 7 to 8 O at 2.48–3.23 Å
   Li: 4 O at 1.89–2.11 Å
   La: 7 to 8 O at 2.29–3.22 Å
   O: 1 to 5 La at 2.29–3.22 Å, 0 to 4 Sr at 2.48–3.23 Å, 0 to 2 Li at 1.89–2.11 Å
2) Pm, 325.3 Å³ per formula unit, relative energy 0 meV/atom; a = 6.788 Å, b = 10.702 Å, c = 13.435 Å, β = 90.2 °
   Sr: 8 O at 2.50–3.32 Å
   Li: 4 O at 1.90–2.13 Å
   La: 7 to 8 O at 2.38–3.22 Å
   O: 0 to 2 Li at 1.90–2.13 Å, 1 to 5 La at 2.38–3.22 Å, 0 to 4 Sr at 2.50–3.32 Å


## Crystal structures of Li3TaF6

a) P-1, 134.9 Å³ per formula unit, relative energy 77 meV/atom
   Li: 6 F at 2.02–2.05 Å
   Li: 4 F at 1.85 Å
   Li: 4 F at 1.85 Å
   Ta: 6 F at 2.04–2.17 Å
   F: 2 Li at 1.86–2.03 Å, 1 Ta at 2.04 Å
   F: 2 Li at 1.86–2.05 Å, 1 Ta at 2.04 Å
   F: 3 Li at 1.85–2.02 Å, 1 Ta at 2.17 Å

b) P-1, 107.8 Å³ per formula unit, relative energy 0 meV/atom
   Li: 5 F at 1.86–2.26 Å
   Li: 6 F at 1.99–2.07 Å
   Ta: 6 F at 2.05–2.15 Å
   F: 3 Li at 1.88–2.26 Å, 1 Ta at 2.06 Å
   F: 2 Li at 1.87–2.00 Å, 1 Ta at 2.05 Å
   F: 3 Li at 1.86–2.00 Å, 1 Ta at 2.15 Å